Crystal structures (computed, machine-learned potential, ±0.05 eV per atom)

### NaNi4P4O22
Space group P2_1 (No. 4), 62 atoms in the conventional cell
Cell: a = 8.145 Å, b = 11.898 Å, c = 8.741 Å, β = 101.20 °
Na ×2 at 0.6768 0.3636 0.0273; neighbours 6 O at 2.21–2.64 Å
Ni ×2 at 0.7091 0.1170 0.4940; neighbours 5 O at 1.76–2.03 Å
Ni ×2 at 0.2757 0.1186 0.4536; neighbours 5 O at 1.76–2.01 Å
Ni ×2 at 0.8079 0.8723 0.5579; neighbours 5 O at 1.76–1.95 Å
Ni ×2 at 0.1994 0.8734 0.5188; neighbours 5 O at 1.78–1.99 Å
P ×2 at 0.4652 0.2783 0.2716; neighbours 4 O at 1.51–1.56 Å
P ×2 at 0.4724 0.9360 0.3111; neighbours 4 O at 1.51–1.55 Å
P ×2 at 0.0570 0.0526 0.7157; neighbours 4 O at 1.50–1.56 Å
P ×2 at 0.0579 0.7035 0.7386; neighbours 4 O at 1.47–1.63 Å
O ×2 at 0.8847 0.6471 0.7233; neighbours 1 P at 1.54 Å, 1 Ni at 1.85 Å
O ×2 at 0.6233 0.3483 0.3047; neighbours 1 P at 1.51 Å, 1 Ni at 1.92 Å, 1 Na at 2.55 Å
O ×2 at 0.1616 0.0263 0.5880; neighbours 1 P at 1.56 Å, 2 Ni at 1.96 Å
O ×2 at 0.6317 0.9620 0.4354; neighbours 1 P at 1.55 Å, 2 Ni at 1.94–1.98 Å
O ×2 at 0.9828 0.9112 0.1723; neighbours 1 O at 1.20 Å
O ×2 at 0.1183 0.9918 0.8662; neighbours 1 P at 1.50 Å, 1 Na at 2.32 Å
O ×2 at 0.7467 0.7472 0.4539; neighbours 2 Ni at 1.76 Å
O ×2 at 0.7762 0.2464 0.5822; neighbours 2 Ni at 1.76–1.78 Å
O ×2 at 0.1248 0.7368 0.9010; neighbours 1 P at 1.47 Å, 1 Na at 2.21 Å
O ×2 at 0.4631 0.8177 0.2473; neighbours 1 P at 1.51 Å, 1 Na at 2.51 Å
O ×2 at 0.4827 0.1763 0.3862; neighbours 1 P at 1.56 Å, 2 Ni at 2.01–2.03 Å
O ×2 at 0.0251 0.8132 0.6249; neighbours 1 P at 1.63 Å, 2 Ni at 1.89–1.98 Å
O ×2 at 0.5419 0.0832 0.7039; neighbours 1 O at 1.20 Å
O ×2 at 0.4272 0.2460 0.0983; neighbours 1 P at 1.54 Å, 1 Na at 2.64 Å
O ×2 at 0.5883 0.0809 0.8432; neighbours 1 O at 1.20 Å
O ×2 at 0.9696 0.9069 0.3068; neighbours 1 O at 1.20 Å
O ×2 at 0.0750 0.1745 0.7685; neighbours 1 P at 1.52 Å
O ×2 at 0.4684 0.9961 0.1569; neighbours 1 P at 1.52 Å, 1 Na at 2.40 Å
O ×2 at 0.3231 0.9668 0.3893; neighbours 1 P at 1.55 Å, 2 Ni at 1.95–1.99 Å
O ×2 at 0.3030 0.3430 0.2731; neighbours 1 P at 1.53 Å, 1 Ni at 1.91 Å
O ×2 at 0.8734 0.0220 0.6377; neighbours 1 P at 1.56 Å, 2 Ni at 1.95–2.00 Å
O ×2 at 0.1774 0.6277 0.6703; neighbours 1 P at 1.53 Å, 1 Ni at 1.86 Å
Volume 415.5 Å³ per formula unit, formation energy -40.45 eV per formula unit

---

### ZnH16C3N8O7
Space group Cc (No. 9), 140 atoms in the conventional cell
Cell: a = 11.969 Å, b = 10.790 Å, c = 10.163 Å, β = 120.31 °
Zn ×4 at 0.4933 0.4207 0.9967; neighbours 3 O at 2.06–2.11 Å, 3 N at 2.14–2.16 Å
H ×4 at 0.1974 0.8139 0.0012; neighbours 1 N at 1.02 Å
H ×4 at 0.1594 0.9345 0.8871; neighbours 1 N at 1.02 Å
H ×4 at 0.3490 0.9953 0.1089; neighbours 1 N at 1.02 Å
H ×4 at 0.4941 0.6414 0.8883; neighbours 1 N at 1.02 Å
H ×4 at 0.8945 0.0579 0.7360; neighbours 1 N at 1.02 Å
H ×4 at 0.2969 0.7168 0.8278; neighbours 1 N at 1.02 Å
H ×4 at 0.7762 0.8060 0.7749; neighbours 1 N at 1.02 Å
H ×4 at 0.4025 0.2583 0.7636; neighbours 1 N at 1.02 Å
H ×4 at 0.3566 0.0948 0.8700; neighbours 1 N at 1.01 Å
H ×4 at 0.7272 0.7905 0.0306; neighbours 1 N at 1.02 Å
H ×4 at 0.6147 0.7889 0.8505; neighbours 1 N at 1.02 Å
H ×4 at 0.5677 0.8858 0.0764; neighbours 1 N at 1.03 Å
H ×4 at 0.4806 0.9025 0.8908; neighbours 1 N at 1.04 Å
H ×4 at 0.6251 0.9767 0.9875; neighbours 1 N at 1.03 Å
H ×4 at 0.5537 0.6959 0.1815; neighbours 1 O at 0.98 Å
H ×4 at 0.5823 0.8102 0.2874; neighbours 1 O at 0.98 Å
C ×4 at 0.2309 0.0519 0.1889; neighbours 2 O at 1.26 Å, 1 N at 1.37 Å
C ×4 at 0.7845 0.0760 0.9551; neighbours 2 O at 1.27 Å, 1 N at 1.37 Å
C ×4 at 0.4829 0.1693 0.0758; neighbours 2 O at 1.25–1.27 Å, 1 N at 1.39 Å
N ×4 at 0.1692 0.9045 0.9878; neighbours 2 H at 1.02 Å, 1 N at 1.41 Å, 1 Zn at 2.16 Å
N ×4 at 0.2656 0.9747 0.1090; neighbours 1 H at 1.02 Å, 1 C at 1.37 Å, 1 N at 1.41 Å
N ×4 at 0.9219 0.0765 0.8467; neighbours 2 H at 1.02 Å, 1 N at 1.41 Å, 1 Zn at 2.14 Å
N ×4 at 0.8137 0.1244 0.8510; neighbours 1 H at 1.02 Å, 1 C at 1.37 Å, 1 N at 1.41 Å
N ×4 at 0.3709 0.2808 0.8373; neighbours 2 H at 1.02 Å, 1 N at 1.42 Å, 1 Zn at 2.16 Å
N ×4 at 0.3798 0.1763 0.9263; neighbours 1 H at 1.01 Å, 1 C at 1.39 Å, 1 N at 1.42 Å
N ×4 at 0.5753 0.8966 0.9807; neighbours 3 H at 1.03 Å, 1 N at 1.44 Å
N ×4 at 0.6300 0.7853 0.9589; neighbours 2 H at 1.02 Å, 1 N at 1.44 Å
O ×4 at 0.1182 0.0428 0.1712; neighbours 1 C at 1.27 Å, 1 Zn at 2.11 Å
O ×4 at 0.3170 0.1235 0.2840; neighbours 1 C at 1.26 Å
O ×4 at 0.8422 0.9790 0.0282; neighbours 1 C at 1.27 Å, 1 Zn at 2.09 Å
O ×4 at 0.6956 0.1290 0.9668; neighbours 1 C at 1.27 Å
O ×4 at 0.5444 0.2683 0.1379; neighbours 1 C at 1.27 Å, 1 Zn at 2.06 Å
O ×4 at 0.5034 0.0663 0.1400; neighbours 1 C at 1.25 Å
O ×4 at 0.5183 0.7754 0.1883; neighbours 2 H at 0.98 Å
Volume 283.3 Å³ per formula unit, formation energy -20.61 eV per formula unit